# Ternary sulfides from Lu2S3 and sulfides of the alkali metals (calculated, ±0.09 eV)

element  reaction                  reaction energy per formula unit formed (eV)  change in volume (%)
Na       Na2S + Lu2S3 -> 2 NaLuS2  -0.76                                         -9.3
K        K2S + Lu2S3 -> 2 KLuS2    -0.92                                         -11.3
Rb       Rb2S + Lu2S3 -> 2 RbLuS2  -0.89                                         -12.2
Cs       Cs2S + Lu2S3 -> 2 CsLuS2  -0.82                                         -8.0

# Ternary sulfides from SrS and sulfides of group 13 (±15 kJ/mol)

element,reaction,reaction energy per formula unit formed (kJ/mol)
B,B2S3 + SrS ⟶ SrB2S4,−21
Al,Al2S3 + SrS ⟶ SrAl2S4,−68
Ga,Ga2S3 + SrS ⟶ SrGa2S4,−63
In,In2S3 + SrS ⟶ SrIn2S4,−35

# Average voltages against Na, lowest structures at 0 K (±0.14 V)

| composition without Na | step | Na per unit of it | voltage against Na metal (V) |
| --- | --- | --- | --- |
| FeS4 | Na5FeS4 to Na6FeS4 | 5 to 6 | 1.41 |
| Fe3S4 | Fe3S4 to Na2Fe3S4 | 0 to 2 | 1.82 |
| NbS2 | NbS2 to Na2Nb3S6 | 0 to 0.67 | 2.43 |
| NbS2 | Na2Nb3S6 to NaNbS2 | 0.67 to 1 | 1.74 |
| Nb2PS10 | Nb2PS10 to NaNb2PS10 | 0 to 1 | 2.62 |